# Relaxed crystal structures (calculated, from a machine-learned potential, ±1.2 kcal/mol per atom)

### Mn5Si3N9
Space group P1 (No. 1), 68 atoms in the conventional cell
Cell: a = 7.020 Å, b = 7.304 Å, c = 14.508 Å, α = 89.83 °, β = 90.00 °, γ = 87.43 °
Mn: neighbours 4 to 5 N at 1.89–2.59 Å, 0 to 2 Mn at 2.72–2.82 Å
Si: neighbours 4 N at 1.69–1.81 Å
N: neighbours 1 to 2 Si at 1.69–1.81 Å, 2 to 4 Mn at 1.89–2.59 Å, 0 to 1 N at 1.51 Å
Volume 185.8 Å³ per formula unit, formation energy -178 kcal/mol

### Mn3Si6N11
Space group P1 (No. 1), 40 atoms in the conventional cell
Cell: a = 4.803 Å, b = 9.552 Å, c = 9.619 Å, α = 89.12 °, β = 87.23 °, γ = 87.50 °
Mn ×1 at 0.0716 0.6959 0.8538
Mn ×1 at 0.0155 0.3447 0.2256
Mn ×1 at 0.1613 0.7967 0.3015
Mn ×1 at 0.8447 0.1847 0.6854
Mn ×1 at 0.0303 0.5264 0.5610
Mn ×1 at 0.0480 0.0553 0.0344
Si ×1 at 0.5045 0.5582 0.2920
Si ×1 at 0.4489 0.4280 0.7123
Si ×1 at 0.4496 0.9316 0.7744
Si ×1 at 0.4649 0.0902 0.2129
Si ×1 at 0.4607 0.7083 0.5895
Si ×1 at 0.4542 0.2778 0.4326
Si ×1 at 0.4520 0.2098 0.9290
Si ×1 at 0.5056 0.7957 0.0550
Si ×1 at 0.9487 0.0874 0.3767
Si ×1 at 0.9456 0.8709 0.5921
Si ×1 at 0.9510 0.3821 0.8782
Si ×1 at 0.9837 0.6257 0.1139
N ×1 at 0.3427 0.6534 0.4322
N ×1 at 0.3020 0.3639 0.5701
N ×1 at 0.4083 0.7932 0.8899
N ×1 at 0.2944 0.1994 0.0931
N ×1 at 0.3039 0.5939 0.7090
N ×1 at 0.4310 0.3883 0.2913
N ×1 at 0.3028 0.0671 0.8668
N ×1 at 0.3393 0.9348 0.1537
N ×1 at 0.8583 0.5696 0.2713
N ×1 at 0.8063 0.4021 0.7124
N ×1 at 0.7717 0.9837 0.7079
N ×1 at 0.8158 0.1117 0.2106
N ×1 at 0.8111 0.7053 0.6141
N ×1 at 0.7765 0.2084 0.4845
N ×1 at 0.8108 0.2144 0.9135
N ×1 at 0.8668 0.7904 0.0511
N ×1 at 0.2940 0.1322 0.3682
N ×1 at 0.2919 0.8659 0.6322
N ×1 at 0.3058 0.3527 0.8556
N ×1 at 0.3394 0.6599 0.1555
N ×1 at 0.9211 0.5254 0.9767
N ×1 at 0.9283 0.9151 0.4199
Volume 220.2 Å³ per formula unit, formation energy -331 kcal/mol